## BaO with oxides of the 4d metals (computed, machine-learned potential, ±8 kJ/mol)

element,reaction,reaction energy per formula unit formed (kJ/mol),change in volume (%)
Zr,ZrO2 + BaO → BaZrO3,-123,-4.5
Mo,MoO2 + BaO → BaMoO3,-132,-12.3
Tc,TcO2 + BaO → BaTcO3,-129,-9.2
Ru,RuO2 + BaO → BaRuO3,-102,-8.3